MgCd4Tc4O12 polymorphs (computed, ±3 kcal/mol)

a) P1, 239.7 Å³ per formula unit, energy above the lowest 0.0 kcal/mol; a = 5.425 Å, b = 5.648 Å, c = 7.841 Å, α = 93.9 °, β = 90.2 °, γ = 90.3 °
   Mg: 5 O at 1.90–2.26 Å
   Cd: 5 to 6 O at 2.17–2.59 Å
   Tc: 6 O at 1.97–2.22 Å
   O: 2 Tc at 1.97–2.22 Å, 1 to 3 Cd at 2.17–2.59 Å, 0 to 1 Mg at 1.90–2.26 Å
b) Pm, 239.0 Å³ per formula unit, energy above the lowest 8.2 kcal/mol; a = 5.456 Å, b = 7.846 Å, c = 5.587 Å, β = 91.7 °
   Mg: 6 O at 1.97–2.30 Å
   Cd: 4 to 5 O at 2.08–2.55 Å, 0 to 1 Cd at 2.83 Å
   Tc: 6 O at 1.96–2.23 Å
   O: 0 to 1 Mg at 1.97–2.30 Å, 2 Tc at 1.96–2.23 Å, 1 to 2 Cd at 2.08–2.55 Å

---

MgCdMn9O10 polymorphs

A) Cm, 273.1 Å³ per formula unit, relative energy 22.8 kcal/mol; a = 7.933 Å, b = 14.981 Å, c = 5.591 Å, β = 124.7 °
   Mg: 4 O at 1.99–2.04 Å
   Mn: 4 to 5 O at 2.03–2.39 Å, 0 to 1 Cd at 2.74 Å, 0 to 2 Mn at 2.79–2.81 Å
   Cd: 3 O at 2.24–2.49 Å, 2 Mn at 2.74 Å
   O: 3 to 5 Mn at 2.03–2.39 Å, 0 to 1 Cd at 2.24–2.49 Å, 0 to 1 Mg at 1.99–2.04 Å
B) P1, 262.5 Å³ per formula unit, relative energy 31.5 kcal/mol; a = 6.121 Å, b = 6.207 Å, c = 8.380 Å, α = 71.9 °, β = 73.4 °, γ = 61.6 °
   Mg: 4 O at 1.89–1.95 Å
   Mn: 4 to 6 O at 1.98–2.61 Å, 0 to 1 Cd at 2.72 Å, 0 to 1 Mn at 2.76–2.78 Å
   Cd: 2 O at 2.17–2.46 Å, 1 Mn at 2.72 Å
   O: 0 to 1 Mg at 1.89–1.95 Å, 2 to 6 Mn at 1.98–2.61 Å, 0 to 1 Cd at 2.17–2.46 Å
C) P1, 263.9 Å³ per formula unit, relative energy 0.0 kcal/mol; a = 5.426 Å, b = 5.436 Å, c = 9.581 Å, α = 94.2 °, β = 96.4 °, γ = 108.9 °
   Mg: 3 O at 1.91–1.99 Å
   Mn: 4 to 6 O at 1.96–2.49 Å
   Cd: 3 O at 2.15–2.54 Å
   O: 3 to 6 Mn at 1.96–2.49 Å, 0 to 1 Cd at 2.15–2.54 Å, 0 to 1 Mg at 1.91–1.99 Å

---

MgCdTe2 polymorphs (±3 kJ/mol)

1) R3m, 133.4 Å³ per formula unit, relative energy 0.0 kJ/mol; a = 4.557 Å, c = 22.254 Å
   Mg (0.333, 0.667, 0.168): 4 Te at 2.77 Å
   Cd (0.667, 0.333, 0.333): 4 Te at 2.80 Å
   Te (0.667, 0.333, 0.207): 3 Mg at 2.77 Å, 1 Cd at 2.80 Å
   Te (0.333, 0.667, 0.043): 1 Mg at 2.77 Å, 3 Cd at 2.80 Å
2) P-4m2, 133.3 Å³ per formula unit, relative energy 0.5 kJ/mol; a = 4.559 Å, c = 6.416 Å
   Mg (0.000, 0.000, 0.000): 4 Te at 2.77 Å
   Cd (0.500, 0.500, 0.500): 4 Te at 2.81 Å
   Te (0.500, 0.000, 0.755): 2 Mg at 2.77 Å, 2 Cd at 2.81 Å
3) I-42d, 133.3 Å³ per formula unit, relative energy 0.5 kJ/mol; a = 6.433 Å, c = 12.886 Å
   Mg (0.500, 0.500, 0.500): 4 Te at 2.77 Å
   Cd (0.000, 0.000, 0.500): 4 Te at 2.81 Å
   Te (0.255, 0.250, 0.625): 2 Mg at 2.77 Å, 2 Cd at 2.81 Å